## Relaxed crystal structures (computed, ±0.05 eV per atom)

### Pb3N2
Space group Pmmn (No. 59), 10 atoms in the conventional cell, origin choice 2
Cell: a = 3.563 Å, b = 11.720 Å, c = 5.293 Å
Pb ×4 at 0.2500 0.5693 0.2343; neighbours 3 N at 2.29–2.32 Å
Pb ×2 at 0.2500 0.2500 0.2928; neighbours 2 N at 2.21 Å
N ×4 at 0.2500 0.1047 0.0265; neighbours 4 Pb at 2.21–2.32 Å
Volume 110.5 Å³ per formula unit, formation energy 3.08 eV per formula unit

### Pb3N4
Space group R3m (No. 160), 21 atoms in the conventional cell
Cell: a = 7.777 Å, c = 7.410 Å
Pb ×9 at 0.3646 0.1823 0.2466; neighbours 5 N at 2.40–3.09 Å
N ×9 at 0.8019 0.9010 0.3958; neighbours 1 N at 1.34 Å, 4 Pb at 2.40–3.09 Å
N ×3 at 0.0000 0.0000 0.4075; neighbours 3 N at 1.34 Å, 3 Pb at 2.73 Å
Volume 129.4 Å³ per formula unit, formation energy 6.43 eV per formula unit

### PbN6
Space group Pnma (No. 62), 84 atoms in the conventional cell
Cell: a = 6.603 Å, b = 16.238 Å, c = 11.117 Å
Pb ×8 at 0.6682 0.0895 0.1237; neighbours 8 N at 2.57–2.88 Å
Pb ×4 at 0.4429 0.2500 0.6353; neighbours 9 N at 2.53–3.10 Å
N ×8 at 0.1525 0.6776 0.7163; neighbours 1 N at 1.18 Å, 2 Pb at 2.57–2.75 Å
N ×8 at 0.6900 0.5543 0.0045; neighbours 1 N at 1.17 Å, 2 Pb at 2.69–2.82 Å
N ×8 at 0.1499 0.1312 0.7130; neighbours 1 N at 1.16 Å, 2 Pb at 2.87–2.90 Å
N ×8 at 0.5084 0.1310 0.4941; neighbours 1 N at 1.18 Å, 2 Pb at 2.53–2.69 Å
N ×8 at 0.6037 0.4356 0.7610; neighbours 2 N at 1.16–1.19 Å
N ×4 at 0.6610 0.7500 0.0924; neighbours 1 N at 1.16 Å, 2 Pb at 2.66–3.10 Å
N ×8 at 0.0553 0.5035 0.7678; neighbours 1 N at 1.19 Å, 2 Pb at 2.59 Å
N ×8 at 0.6598 0.4078 0.4993; neighbours 2 N at 1.17 Å
N ×4 at 0.6540 0.7500 0.7819; neighbours 2 N at 1.18 Å
N ×4 at 0.3531 0.7500 0.9857; neighbours 1 N at 1.20 Å, 3 Pb at 2.57–2.88 Å
N ×4 at 0.9893 0.2500 0.5390; neighbours 2 N at 1.16–1.20 Å
Volume 99.3 Å³ per formula unit, formation energy 4.86 eV per formula unit

### Pb4RuN4
Space group P-1 (No. 2), 18 atoms in the conventional cell
Cell: a = 6.006 Å, b = 6.368 Å, c = 10.216 Å, α = 95.02 °, β = 104.96 °, γ = 110.72 °
Ru ×2 at 0.6776 0.7927 0.1474; neighbours 4 N at 1.77–1.89 Å
Pb ×2 at 0.4386 0.7138 0.7489; neighbours 3 N at 2.30–2.37 Å
Pb ×2 at 0.0560 0.7477 0.9586; neighbours 7 N at 2.38–3.14 Å
Pb ×2 at 0.2504 0.7484 0.3696; neighbours 2 N at 2.37–2.43 Å
Pb ×2 at 0.1484 0.2353 0.4513; neighbours 1 N at 2.32 Å
N ×2 at 0.8400 0.1043 0.2380; neighbours 1 Ru at 1.89 Å, 3 Pb at 2.32–2.42 Å
N ×2 at 0.7028 0.8506 0.9723; neighbours 1 Ru at 1.89 Å, 3 Pb at 2.30–2.46 Å
N ×2 at 0.3737 0.6862 0.1654; neighbours 1 Ru at 1.77 Å, 3 Pb at 2.43–2.93 Å
N ×2 at 0.1533 0.3893 0.7964; neighbours 1 Ru at 1.83 Å, 4 Pb at 2.35–3.14 Å
Volume 173.1 Å³ per formula unit, formation energy 6.43 eV per formula unit

### Pb3Ru2N4
Space group P2_1/c (No. 14), 36 atoms in the conventional cell
Cell: a = 6.223 Å, b = 10.261 Å, c = 11.387 Å, β = 119.71 °
Ru ×4 at 0.0430 0.5354 0.2578; neighbours 4 N at 1.87–2.04 Å, 2 Ru at 2.57–2.59 Å
Ru ×4 at 0.0022 0.2861 0.2408; neighbours 4 N at 1.89–2.02 Å, 2 Ru at 2.57–2.59 Å
Pb ×4 at 0.6592 0.1268 0.8813; neighbours 2 N at 2.30–2.35 Å
Pb ×4 at 0.6292 0.8047 0.9060; neighbours 3 N at 2.31–3.04 Å
Pb ×4 at 0.6660 0.4589 0.9107; neighbours 3 N at 2.38–2.70 Å
N ×4 at 0.0279 0.4155 0.1217; neighbours 2 Ru at 1.94–1.96 Å, 2 Pb at 2.38–2.47 Å
N ×4 at 0.7789 0.6494 0.1619; neighbours 2 Ru at 1.87–1.89 Å, 2 Pb at 2.70–3.04 Å
N ×4 at 0.0356 0.4028 0.3834; neighbours 2 Ru at 1.94–1.99 Å, 2 Pb at 2.35–2.48 Å
N ×4 at 0.2569 0.6694 0.4014; neighbours 2 Ru at 2.02–2.04 Å, 2 Pb at 2.30 Å
Volume 157.9 Å³ per formula unit, formation energy 6.39 eV per formula unit

### PbN2S2
Space group P2_12_12_1 (No. 19), 20 atoms in the conventional cell
Cell: a = 4.149 Å, b = 7.680 Å, c = 12.446 Å
Pb ×4 at 0.0953 0.3529 0.8758; neighbours 3 N at 2.36–3.06 Å, 1 S at 2.72 Å
S ×4 at 0.9467 0.3962 0.2258; neighbours 1 N at 1.70 Å, 1 Pb at 2.72 Å
S ×4 at 0.6034 0.5776 0.0610; neighbours 2 N at 1.54–1.56 Å
N ×4 at 0.4992 0.8976 0.4808; neighbours 1 S at 1.54 Å, 3 Pb at 2.36–3.06 Å
N ×4 at 0.6694 0.4193 0.6612; neighbours 2 S at 1.56–1.70 Å
Volume 99.1 Å³ per formula unit, formation energy 1.99 eV per formula unit

### PbN3S2
Space group P1 (No. 1), 24 atoms in the conventional cell
Cell: a = 4.213 Å, b = 5.915 Å, c = 20.893 Å, α = 92.49 °, β = 95.33 °, γ = 97.61 °
Pb ×1 at 0.7586 0.7449 0.5732; neighbours 3 N at 2.31–3.15 Å, 2 S at 2.82 Å
Pb ×1 at 0.8118 0.2870 0.0733; neighbours 3 N at 2.32–3.12 Å, 2 S at 2.82 Å
Pb ×1 at 0.2389 0.2581 0.4270; neighbours 3 N at 2.31–3.15 Å, 2 S at 2.82 Å
Pb ×1 at 0.1907 0.7100 0.9264; neighbours 3 N at 2.32–3.12 Å, 2 S at 2.82 Å
S ×1 at 0.7085 0.2778 0.5330; neighbours 1 N at 1.72 Å, 2 Pb at 2.82 Å
S ×1 at 0.8267 0.7363 0.0330; neighbours 1 N at 1.72 Å, 2 Pb at 2.82 Å
S ×1 at 0.2891 0.7251 0.4672; neighbours 1 N at 1.72 Å, 2 Pb at 2.82 Å
S ×1 at 0.1759 0.2607 0.9668; neighbours 1 N at 1.72 Å, 2 Pb at 2.82 Å
S ×1 at 0.3473 0.3071 0.6403; neighbours 2 N at 1.51–1.58 Å
S ×1 at 0.2973 0.7489 0.1397; neighbours 2 N at 1.51–1.58 Å
S ×1 at 0.6504 0.6959 0.3599; neighbours 2 N at 1.51–1.58 Å
S ×1 at 0.7051 0.2481 0.8601; neighbours 2 N at 1.51–1.58 Å
N ×1 at 0.5049 0.1504 0.5924; neighbours 2 S at 1.58–1.72 Å, 1 Pb at 2.78 Å
N ×1 at 0.0909 0.8869 0.0922; neighbours 2 S at 1.58–1.72 Å, 1 Pb at 2.81 Å
N ×1 at 0.4928 0.8526 0.4078; neighbours 2 S at 1.58–1.72 Å, 1 Pb at 2.78 Å
N ×1 at 0.9115 0.1102 0.9076; neighbours 2 S at 1.58–1.72 Å, 1 Pb at 2.81 Å
N ×1 at 0.3812 0.5626 0.6341; neighbours 1 S at 1.51 Å, 2 Pb at 2.31–3.15 Å
N ×1 at 0.2545 0.4907 0.1337; neighbours 1 S at 1.51 Å, 2 Pb at 2.32–3.12 Å
N ×1 at 0.6163 0.4403 0.3661; neighbours 1 S at 1.51 Å, 2 Pb at 2.31–3.15 Å
N ×1 at 0.7479 0.5064 0.8660; neighbours 1 S at 1.51 Å, 2 Pb at 2.32–3.12 Å
N ×1 at 0.9713 0.8721 0.7300; neighbours 1 N at 1.10 Å
N ×1 at 0.8767 0.1723 0.2282; neighbours 1 N at 1.10 Å
N ×1 at 0.0280 0.1294 0.2704; neighbours 1 N at 1.10 Å
N ×1 at 0.1238 0.8262 0.7715; neighbours 1 N at 1.10 Å
Volume 128.3 Å³ per formula unit, formation energy 2.25 eV per formula unit

### PbN2S2
Space group P-1 (No. 2), 20 atoms in the conventional cell
Cell: a = 4.355 Å, b = 5.919 Å, c = 15.886 Å, α = 80.61 °, β = 86.55 °, γ = 81.20 °
Pb ×2 at 0.8021 0.7732 0.9010; neighbours 2 N at 2.31–2.75 Å, 2 S at 2.80–2.85 Å
Pb ×2 at 0.7182 0.8188 0.3998; neighbours 2 N at 2.30–2.80 Å, 2 S at 2.80 Å
S ×2 at 0.6992 0.2416 0.4595; neighbours 1 N at 1.72 Å, 2 Pb at 2.80 Å
S ×2 at 0.8149 0.2894 0.9591; neighbours 1 N at 1.72 Å, 2 Pb at 2.80–2.85 Å
S ×2 at 0.2867 0.3139 0.3223; neighbours 2 N at 1.51–1.58 Å
S ×2 at 0.2601 0.3417 0.8221; neighbours 2 N at 1.51–1.58 Å
N ×2 at 0.4627 0.4212 0.3863; neighbours 2 S at 1.58–1.72 Å, 1 Pb at 2.80 Å
N ×2 at 0.0597 0.1760 0.8827; neighbours 2 S at 1.58–1.72 Å, 1 Pb at 2.75 Å
N ×2 at 0.3299 0.0550 0.3225; neighbours 1 S at 1.51 Å, 1 Pb at 2.30 Å
N ×2 at 0.2241 0.5961 0.8293; neighbours 1 S at 1.51 Å, 1 Pb at 2.31 Å
Volume 99.7 Å³ per formula unit, formation energy 2.21 eV per formula unit